## Crystal structures (computed, ±0.03 eV/atom)

### SrCaTbGeO6
Space group F-43m (No. 216), 40 atoms in the conventional cell
Cell: a = 7.948 Å
Sr ×4; neighbours 12 O at 2.81 Å
Ca ×4; neighbours 12 O at 2.81 Å
Tb ×4; neighbours 6 O at 2.10 Å
Ge ×4; neighbours 6 O at 1.87 Å
O ×24; neighbours 1 Ge at 1.87 Å, 1 Tb at 2.10 Å, 2 Ca at 2.81 Å, 2 Sr at 2.81 Å
Volume 125.5 Å³ per formula unit, formation energy -2.931 eV/atom

---

### MgNi2W2O8
Space group P1 (No. 1), 13 atoms in the conventional cell
Cell: a = 4.835 Å, b = 4.954 Å, c = 5.711 Å, α = 89.82 °, β = 89.80 °, γ = 87.35 °
Mg ×1; neighbours 6 O at 1.94–2.19 Å
Ni ×1; neighbours 6 O at 2.04–2.32 Å
Ni ×1; neighbours 6 O at 2.01–2.25 Å
W ×1; neighbours 6 O at 1.88–2.11 Å, 1 W at 2.61 Å
W ×1; neighbours 6 O at 1.85–2.14 Å, 1 W at 2.61 Å
O ×1; neighbours 1 Mg at 1.98 Å, 2 Ni at 2.02–2.07 Å, 1 W at 2.02 Å
O ×1; neighbours 1 W at 1.89 Å, 2 Ni at 2.02–2.32 Å, 1 Mg at 2.19 Å
O ×1; neighbours 1 Mg at 1.94 Å, 1 W at 1.98 Å, 2 Ni at 2.05 Å
O ×1; neighbours 1 W at 1.85 Å, 1 Mg at 1.99 Å, 2 Ni at 2.12–2.25 Å
O ×1; neighbours 2 W at 1.88–2.14 Å, 1 Ni at 2.16 Å
O ×1; neighbours 2 W at 1.92–2.05 Å, 1 Ni at 2.04 Å
O ×1; neighbours 2 W at 1.97–2.05 Å, 1 Ni at 2.01 Å, 1 Mg at 2.06 Å
O ×1; neighbours 2 W at 1.97–2.11 Å, 1 Mg at 1.98 Å, 1 Ni at 2.10 Å
Volume 136.6 Å³ per formula unit, formation energy -1.894 eV/atom

* * *

## Crystal structures (±3 kJ/mol per atom)

LiFe2B2O6
Space group P1 (No. 1), 44 atoms in the conventional cell
Cell: a = 5.205 Å, b = 8.896 Å, c = 9.820 Å, α = 89.91 °, β = 88.92 °, γ = 89.81 °
Li ×1 at 0.6632 0.9867 0.8492; neighbours 4 O at 1.93–2.08 Å
Li ×1 at 0.3375 0.0054 0.1013; neighbours 4 O at 1.86–2.17 Å
Li ×1 at 0.8341 0.5068 0.1262; neighbours 5 O at 1.89–2.33 Å
Li ×1 at 0.3542 0.0043 0.5847; neighbours 4 O at 1.93–2.10 Å
Fe ×1 at 0.8376 0.8427 0.1220; neighbours 5 O at 1.93–2.20 Å
Fe ×1 at 0.1557 0.8306 0.3690; neighbours 5 O at 1.88–2.13 Å
Fe ×1 at 0.6784 0.6458 0.8664; neighbours 5 O at 1.91–2.17 Å
Fe ×1 at 0.3409 0.6586 0.6296; neighbours 5 O at 1.84–2.06 Å
Fe ×1 at 0.6562 0.3297 0.3671; neighbours 5 O at 1.86–2.07 Å
Fe ×1 at 0.8459 0.1606 0.6151; neighbours 5 O at 1.97–2.17 Å
Fe ×1 at 0.3274 0.3505 0.1202; neighbours 5 O at 1.92–2.11 Å
Fe ×1 at 0.1607 0.1770 0.8700; neighbours 5 O at 1.88–2.08 Å
B ×1 at 0.8298 0.8257 0.6242; neighbours 3 O at 1.37–1.41 Å
B ×1 at 0.6577 0.6674 0.3684; neighbours 3 O at 1.34–1.39 Å
B ×1 at 0.1706 0.8407 0.8687; neighbours 3 O at 1.37–1.39 Å
B ×1 at 0.3356 0.6747 0.1210; neighbours 3 O at 1.34–1.42 Å
B ×1 at 0.6778 0.3238 0.8792; neighbours 3 O at 1.33–1.40 Å
B ×1 at 0.3423 0.3302 0.6221; neighbours 3 O at 1.34–1.41 Å
B ×1 at 0.8275 0.1687 0.1173; neighbours 3 O at 1.36–1.40 Å
B ×1 at 0.1671 0.1646 0.3694; neighbours 3 O at 1.37 Å
O ×1 at 0.6994 0.9587 0.6392; neighbours 1 B at 1.37 Å, 2 Li at 1.93–2.08 Å, 1 Fe at 1.97 Å
O ×1 at 0.9134 0.8304 0.9013; neighbours 1 B at 1.37 Å, 1 Li at 1.97 Å, 2 Fe at 2.08–2.20 Å
O ×1 at 0.2967 0.9770 0.8829; neighbours 1 B at 1.39 Å, 1 Fe at 1.92 Å, 2 Li at 1.93–2.17 Å
O ×1 at 0.8037 0.7929 0.3364; neighbours 1 B at 1.39 Å, 2 Fe at 1.90–2.16 Å
O ×1 at 0.7105 0.6911 0.6510; neighbours 1 B at 1.37 Å, 2 Fe at 1.96–2.16 Å
O ×1 at 0.2244 0.8124 0.1645; neighbours 1 B at 1.42 Å, 1 Li at 1.92 Å, 2 Fe at 2.04–2.08 Å
O ×1 at 0.0905 0.8258 0.5843; neighbours 1 B at 1.41 Å, 2 Fe at 2.03–2.13 Å, 1 Li at 2.10 Å
O ×1 at 0.5908 0.6743 0.0813; neighbours 1 B at 1.38 Å, 1 Li at 2.01 Å, 2 Fe at 2.02–2.17 Å
O ×1 at 0.7476 0.5294 0.3383; neighbours 1 B at 1.34 Å, 1 Fe at 1.86 Å, 1 Li at 2.13 Å
O ×1 at 0.4123 0.6894 0.4243; neighbours 1 B at 1.39 Å, 2 Fe at 1.92–2.06 Å
O ×1 at 0.3123 0.7191 0.8245; neighbours 1 B at 1.37 Å, 2 Fe at 1.99–2.06 Å
O ×1 at 0.8144 0.4490 0.8953; neighbours 1 B at 1.33 Å, 1 Fe at 1.91 Å, 1 Li at 2.33 Å
O ×1 at 0.1886 0.5508 0.1220; neighbours 1 B at 1.34 Å, 1 Li at 1.89 Å, 1 Fe at 1.92 Å
O ×1 at 0.7154 0.3019 0.1597; neighbours 1 B at 1.38 Å, 1 Li at 1.95 Å, 2 Fe at 2.07–2.11 Å
O ×1 at 0.5837 0.3147 0.5647; neighbours 1 B at 1.37 Å, 2 Fe at 1.97–2.00 Å
O ×1 at 0.2241 0.4633 0.6361; neighbours 1 B at 1.34 Å, 1 Fe at 1.84 Å
O ×1 at 0.4196 0.3153 0.9137; neighbours 1 B at 1.38 Å, 2 Fe at 1.88–2.10 Å
O ×1 at 0.9128 0.1800 0.4055; neighbours 1 B at 1.37 Å, 2 Fe at 1.93–2.09 Å
O ×1 at 0.7974 0.1908 0.8337; neighbours 1 B at 1.40 Å, 2 Fe at 1.93–2.17 Å, 1 Li at 1.95 Å
O ×1 at 0.3050 0.2865 0.3249; neighbours 1 B at 1.37 Å, 2 Fe at 1.92–2.09 Å
O ×1 at 0.2217 0.1959 0.6658; neighbours 1 B at 1.41 Å, 1 Li at 2.00 Å, 2 Fe at 2.03–2.05 Å
O ×1 at 0.6880 0.0409 0.1073; neighbours 1 B at 1.36 Å, 1 Li at 1.86 Å, 1 Fe at 1.93 Å
O ×1 at 0.0873 0.1697 0.0791; neighbours 1 B at 1.40 Å, 1 Li at 1.97 Å, 2 Fe at 2.08 Å
O ×1 at 0.2840 0.0275 0.3853; neighbours 1 B at 1.37 Å, 1 Fe at 1.88 Å, 1 Li at 2.01 Å
Volume 113.7 Å³ per formula unit, formation energy -2314 kJ/mol

---

TlSrLaAs2O8
Space group P3_2 (No. 145), 39 atoms in the conventional cell
Cell: a = 7.363 Å, c = 13.542 Å
Sr ×3 at 0.1661 0.3341 0.4146; neighbours 8 O at 2.48–2.79 Å
La ×3 at 0.1644 0.3326 0.9173; neighbours 8 O at 2.44–2.62 Å
Tl ×3 at 0.6704 0.3357 0.1447; neighbours 5 O at 2.90–3.05 Å
As ×3 at 0.1639 0.3338 0.1620; neighbours 4 O at 1.68 Å
As ×3 at 0.1648 0.3331 0.6707; neighbours 4 O at 1.68 Å
O ×3 at 0.7990 0.0338 0.4161; neighbours 1 As at 1.69 Å, 1 Sr at 2.49 Å, 1 La at 2.62 Å, 1 Tl at 2.93 Å
O ×3 at 0.8066 0.0345 0.9038; neighbours 1 As at 1.68 Å, 1 La at 2.45 Å, 1 Sr at 2.74 Å
O ×3 at 0.9614 0.1998 0.0839; neighbours 1 As at 1.69 Å, 1 Sr at 2.48 Å, 1 La at 2.61 Å, 1 Tl at 2.90 Å
O ×3 at 0.9617 0.1900 0.5951; neighbours 1 As at 1.68 Å, 1 La at 2.44 Å, 1 Sr at 2.79 Å
O ×3 at 0.1019 0.6345 0.4171; neighbours 1 As at 1.68 Å, 1 Sr at 2.48 Å, 1 La at 2.61 Å, 1 Tl at 2.97 Å
O ×3 at 0.1088 0.6323 0.9284; neighbours 1 As at 1.68 Å, 1 La at 2.44 Å, 1 Sr at 2.78 Å
O ×3 at 0.0984 0.4744 0.2364; neighbours 1 As at 1.68 Å, 1 La at 2.45 Å, 1 Sr at 2.77 Å, 1 Tl at 3.05 Å
O ×3 at 0.0950 0.4647 0.7498; neighbours 1 As at 1.69 Å, 1 Sr at 2.49 Å, 1 La at 2.62 Å, 1 Tl at 2.94 Å
Volume 211.9 Å³ per formula unit, formation energy -2978 kJ/mol

---

AgCeW2O8
Space group C2/m (No. 12), 48 atoms in the conventional cell
Cell: a = 10.153 Å, b = 10.947 Å, c = 7.331 Å, β = 127.91 °
Ce ×4 at 0.0000 0.6950 0.0000; neighbours 8 O at 2.37–2.59 Å
Ag ×4 at 0.1955 0.5000 0.5161; neighbours 4 O at 2.37–2.69 Å
W ×4 at 0.7090 0.5000 0.9709; neighbours 6 O at 1.77–2.13 Å
W ×4 at 0.0000 0.8378 0.5000; neighbours 6 O at 1.76–2.21 Å
O ×8 at 0.7216 0.6214 0.7548; neighbours 2 W at 1.89–2.13 Å, 1 Ce at 2.37 Å
O ×8 at 0.9473 0.7387 0.6360; neighbours 1 W at 1.76 Å, 1 Ce at 2.43 Å
O ×8 at 0.3230 0.3743 0.9077; neighbours 1 W at 1.77 Å, 1 Ce at 2.46 Å, 1 Ag at 2.69 Å
O ×4 at 0.4803 0.5000 0.6624; neighbours 3 W at 2.01–2.21 Å, 1 Ag at 2.39 Å
O ×4 at 0.0613 0.5000 0.8629; neighbours 1 W at 1.85 Å, 1 Ag at 2.37 Å, 2 Ce at 2.59 Å
Volume 160.7 Å³ per formula unit, formation energy -2806 kJ/mol

* * *

## CdO with oxides of group 5 (±4 kcal/mol)

{"element": "V", "reaction": "V2O5 + 2 CdO → Cd2V2O7", "energy per formula unit of product (kcal/mol)": "-26"}
{"element": "Nb", "reaction": "Nb2O5 + 2 CdO → Cd2Nb2O7", "energy per formula unit of product (kcal/mol)": "-13"}
{"element": "Ta", "reaction": "Ta2O5 + 2 CdO → Cd2Ta2O7", "energy per formula unit of product (kcal/mol)": "-19"}

* * *

## Crystal structures (±0.07 eV/atom)

### CsAlHBP2O9
Space group P2_1/c (No. 14), 60 atoms in the conventional cell
Cell: a = 9.236 Å, b = 8.630 Å, c = 9.444 Å, β = 104.42 °
Cs ×4 at 0.3065 0.6167 0.4440; neighbours 13 O at 3.03–3.97 Å
Al ×4 at 0.3014 0.1530 0.5710; neighbours 6 O at 1.84–2.01 Å
B ×4 at 0.1587 0.9629 0.2984; neighbours 4 O at 1.45–1.48 Å
P ×4 at 0.4297 0.0717 0.2984; neighbours 4 O at 1.51–1.57 Å
P ×4 at 0.9121 0.7709 0.2193; neighbours 4 O at 1.50–1.56 Å
H ×4 at 0.1059 0.9446 0.4977; neighbours 1 O at 0.96 Å
O ×4 at 0.3028 0.9456 0.2647; neighbours 1 B at 1.45 Å, 1 P at 1.57 Å, 2 Cs at 3.09–3.30 Å
O ×4 at 0.0745 0.0990 0.2297; neighbours 1 B at 1.47 Å, 1 P at 1.56 Å, 1 Cs at 3.50 Å
O ×4 at 0.4025 0.1795 0.1675; neighbours 1 P at 1.52 Å, 1 Al at 1.84 Å, 2 Cs at 3.17–3.29 Å
O ×4 at 0.0774 0.8221 0.2444; neighbours 1 B at 1.45 Å, 1 P at 1.55 Å, 2 Cs at 3.03–3.97 Å
O ×4 at 0.8368 0.7818 0.0588; neighbours 1 P at 1.50 Å, 1 Al at 1.89 Å, 1 Cs at 3.18 Å
O ×4 at 0.8387 0.8685 0.3146; neighbours 1 P at 1.51 Å, 1 Al at 1.89 Å, 1 Cs at 3.27 Å
O ×4 at 0.5762 0.9894 0.3075; neighbours 1 P at 1.51 Å, 1 Al at 1.86 Å, 2 Cs at 3.05–3.82 Å
O ×4 at 0.4225 0.1542 0.4382; neighbours 1 P at 1.52 Å, 1 Al at 1.88 Å, 1 Cs at 3.17 Å
O ×4 at 0.1898 0.9728 0.4601; neighbours 1 H at 0.96 Å, 1 B at 1.48 Å, 1 Al at 2.01 Å, 1 Cs at 3.27 Å
Volume 182.3 Å³ per formula unit, formation energy -2.685 eV/atom

### UH5Se2O9
Space group P2_1/c (No. 14), 68 atoms in the conventional cell
Cell: a = 8.188 Å, b = 11.457 Å, c = 12.310 Å, β = 126.16 °
U ×4 at 0.7009 0.2988 0.3585; neighbours 7 O at 1.76–2.53 Å
H ×4 at 0.6158 0.7488 0.0258; neighbours 1 H at 0.74 Å
H ×4 at 0.7271 0.7570 0.0730; neighbours 1 H at 0.74 Å
H ×4 at 0.6762 0.9760 0.4830; neighbours 1 H at 0.74 Å
H ×4 at 0.0276 0.9973 0.2390; neighbours 1 O at 1.03 Å
H ×4 at 0.6510 0.4675 0.9997; neighbours 1 H at 0.74 Å
Se ×4 at 0.7879 0.6131 0.3666; neighbours 4 O at 1.61–1.65 Å
Se ×4 at 0.7496 0.0095 0.2376; neighbours 3 O at 1.63–1.70 Å
O ×4 at 0.7060 0.3368 0.2222; neighbours 1 U at 1.76 Å
O ×4 at 0.6334 0.9036 0.2545; neighbours 1 Se at 1.63 Å, 1 U at 2.52 Å
O ×4 at 0.9436 0.8002 0.9917; neighbours 1 Se at 1.63 Å, 1 U at 2.35 Å
O ×4 at 0.9394 0.9386 0.2463; neighbours 1 H at 1.03 Å, 1 Se at 1.70 Å
O ×4 at 0.2254 0.9911 0.0672; neighbours 1 Se at 1.65 Å, 1 U at 2.32 Å
O ×4 at 0.3043 0.7699 0.0030; neighbours 1 U at 1.76 Å
O ×4 at 0.1479 0.6062 0.1410; neighbours 1 Se at 1.64 Å, 1 U at 2.53 Å
O ×4 at 0.8528 0.5935 0.2673; neighbours 1 Se at 1.61 Å
O ×4 at 0.5599 0.6679 0.2849; neighbours 1 Se at 1.64 Å, 1 U at 2.34 Å
Volume 233.1 Å³ per formula unit, formation energy -1.099 eV/atom

### Li3CrP2O8
Space group P3 (No. 143), 42 atoms in the conventional cell
Cell: a = 8.248 Å, c = 7.053 Å
Li ×3 at 0.0008 0.3645 0.1594; neighbours 4 O at 1.96–2.02 Å
Li ×1 at 0.6667 0.3333 0.8776; neighbours 3 O at 1.95 Å
Li ×1 at 0.0000 0.0000 0.0048; neighbours 6 O at 2.06–2.33 Å
Li ×3 at 0.9790 0.6796 0.8476; neighbours 4 O at 1.93–2.08 Å
Li ×1 at 0.3333 0.6667 0.0103; neighbours 6 O at 2.11–2.28 Å
Cr ×1 at 0.6667 0.3333 0.4923; neighbours 6 O at 1.97–2.06 Å
Cr ×1 at 0.0000 0.0000 0.5837; neighbours 6 O at 1.91–2.03 Å
Cr ×1 at 0.3333 0.6667 0.4200; neighbours 6 O at 1.92–2.02 Å
P ×3 at 0.7047 0.0190 0.2736; neighbours 4 O at 1.51–1.55 Å
P ×3 at 0.0183 0.3723 0.7318; neighbours 4 O at 1.50–1.55 Å
O ×3 at 0.8036 0.2690 0.6961; neighbours 1 P at 1.55 Å, 2 Li at 1.95–2.08 Å, 1 Cr at 2.06 Å
O ×3 at 0.8231 0.0934 0.0930; neighbours 1 P at 1.53 Å, 3 Li at 1.94–2.06 Å
O ×3 at 0.8316 0.0454 0.4385; neighbours 1 P at 1.51 Å, 1 Cr at 1.91 Å
O ×3 at 0.0686 0.2168 0.7633; neighbours 1 P at 1.55 Å, 2 Li at 1.93–2.33 Å, 1 Cr at 2.03 Å
O ×3 at 0.8727 0.4730 0.3111; neighbours 1 P at 1.54 Å, 1 Cr at 1.97 Å, 1 Li at 2.00 Å
O ×3 at 0.1884 0.7393 0.2421; neighbours 1 P at 1.55 Å, 2 Li at 1.98–2.28 Å, 1 Cr at 2.02 Å
O ×3 at 0.0584 0.4898 0.9126; neighbours 1 P at 1.53 Å, 3 Li at 1.96–2.11 Å
O ×3 at 0.3787 0.8801 0.5680; neighbours 1 P at 1.50 Å, 1 Cr at 1.92 Å
Volume 138.5 Å³ per formula unit, formation energy -2.587 eV/atom
Same arrangement of atoms: Li3FeP2O8

* * *

## Crystal structures (±0.03 eV/atom)

SrCaTbVO6
Space group F-43m (No. 216), 40 atoms in the conventional cell
Cell: a = 8.073 Å
Sr ×4 at 0.5000 0.5000 0.0000; neighbours 12 O at 2.86 Å
Ca ×4 at 0.5000 0.5000 0.5000; neighbours 12 O at 2.86 Å
Tb ×4 at 0.7500 0.2500 0.7500; neighbours 6 O at 2.17 Å
V ×4 at 0.2500 0.2500 0.7500; neighbours 6 O at 1.87 Å
O ×24 at 0.5189 0.7500 0.7500; neighbours 1 V at 1.87 Å, 1 Tb at 2.17 Å, 2 Ca at 2.86 Å, 2 Sr at 2.86 Å
Volume 131.5 Å³ per formula unit, formation energy -3.044 eV/atom

MgFe4O8
Space group Cm (No. 8), 26 atoms in the conventional cell
Cell: a = 14.097 Å, b = 2.908 Å, c = 9.064 Å, β = 129.86 °
Mg ×2 at 0.8280 0.5000 0.8067; neighbours 5 O at 2.02–2.11 Å
Fe ×2 at 0.6243 0.0000 0.4288; neighbours 6 O at 1.90–2.23 Å
Fe ×2 at 0.6269 0.5000 0.7904; neighbours 6 O at 1.86–2.27 Å
Fe ×2 at 0.3354 0.5000 0.1615; neighbours 6 O at 1.80–1.90 Å
Fe ×2 at 0.3473 0.0000 0.5085; neighbours 6 O at 1.93–2.08 Å
O ×2 at 0.3598 0.5000 0.3826; neighbours 3 Fe at 1.80–1.93 Å
O ×2 at 0.4445 0.0000 0.2327; neighbours 3 Fe at 1.90–1.95 Å
O ×2 at 0.5246 0.0000 0.7263; neighbours 3 Fe at 1.86–1.95 Å
O ×2 at 0.6345 0.5000 0.5839; neighbours 3 Fe at 1.94–1.96 Å, 1 Mg at 2.11 Å
O ×2 at 0.6586 0.5000 0.3343; neighbours 3 Fe at 1.90–2.05 Å
O ×2 at 0.7848 0.0000 0.9116; neighbours 3 Fe at 1.89–2.27 Å, 2 Mg at 2.03 Å
O ×2 at 0.3295 0.5000 0.6530; neighbours 2 Mg at 2.02 Å, 3 Fe at 2.08–2.23 Å
O ×2 at 0.2242 0.0000 0.0710; neighbours 3 Fe at 1.90–1.97 Å
Volume 142.6 Å³ per formula unit, formation energy -1.624 eV/atom

Na3Zn3ScS6O24
Space group P1 (No. 1), 111 atoms in the conventional cell
Cell: a = 8.650 Å, b = 8.651 Å, c = 21.807 Å, α = 90.10 °, β = 90.04 °, γ = 119.95 °
Na: neighbours 6 to 8 O at 2.28–3.00 Å
Sc: neighbours 6 O at 2.03–2.11 Å
Zn: neighbours 6 O at 1.96–2.34 Å
S: neighbours 4 O at 1.45–1.49 Å
O: neighbours 1 S at 1.45–1.49 Å, 0 to 1 Zn at 1.96–2.34 Å, 0 to 3 Na at 2.28–3.00 Å, 0 to 1 Sc at 2.03–2.11 Å
Volume 471.3 Å³ per formula unit, formation energy -1.967 eV/atom